Crystal structure (calculated, machine-learned potential, ±0.7 kcal/mol per atom)

### Li6CuF8
Space group I4/mmm (No. 139), 30 atoms in the conventional cell
Cell: a = 5.652 Å, c = 8.374 Å
Li ×8 at 0.2500 0.7500 0.7500; neighbours 6 F at 2.00–2.10 Å
Li ×4 at 0.0000 0.5000 0.0000; neighbours 6 F at 2.00–2.09 Å
Cu ×2 at 0.0000 0.0000 0.0000; neighbours 6 F at 1.91–2.11 Å
F ×4 at 0.0000 0.5000 0.7500; neighbours 6 Li at 2.00–2.09 Å
F ×8 at 0.2616 0.2616 0.5000; neighbours 1 Cu at 1.91 Å, 4 Li at 2.00–2.10 Å
F ×4 at 0.0000 0.0000 0.7484; neighbours 4 Li at 2.00 Å, 1 Cu at 2.11 Å
Volume 133.7 Å³ per formula unit, formation energy -1001 kcal/mol